Crystal structure (computed, ±0.03 eV/atom)

Cu2Cr3TaS8
Space group P-1 (No. 2), 28 atoms in the conventional cell
Cell: a = 6.457 Å, b = 7.051 Å, c = 11.872 Å, α = 89.87 °, β = 81.81 °, γ = 86.02 °
Ta ×2 at 0.4666 0.7736 0.1698; neighbours 6 S at 2.42–2.56 Å, 1 Cr at 2.70 Å
Cr ×2 at 0.0262 0.2242 0.7323; neighbours 6 S at 2.36–2.61 Å
Cr ×2 at 0.8389 0.8306 0.0443; neighbours 5 S at 2.22–2.46 Å, 1 Ta at 2.70 Å
Cr ×2 at 0.6228 0.2506 0.5709; neighbours 4 S at 2.09–2.34 Å
Cu ×2 at 0.8351 0.7213 0.6056; neighbours 4 S at 2.27–2.33 Å
Cu ×2 at 0.7498 0.2777 0.1005; neighbours 4 S at 2.23–2.39 Å
S ×2 at 0.7995 0.5651 0.1653; neighbours 1 Cu at 2.23 Å, 2 Cr at 2.36 Å, 1 Ta at 2.51 Å
S ×2 at 0.7293 0.4517 0.7050; neighbours 1 Cu at 2.33 Å, 2 Cr at 2.34–2.47 Å, 1 Ta at 2.46 Å
S ×2 at 0.2289 0.9767 0.3213; neighbours 1 Cu at 2.29 Å, 2 Cr at 2.29–2.40 Å, 1 Ta at 2.56 Å
S ×2 at 0.2881 0.9982 0.7927; neighbours 2 Cr at 2.30–2.43 Å, 1 Cu at 2.33 Å, 1 Ta at 2.42 Å
S ×2 at 0.1905 0.7035 0.5839; neighbours 1 Cr at 2.09 Å, 1 Cu at 2.27 Å
S ×2 at 0.4189 0.2897 0.0321; neighbours 1 Cr at 2.22 Å, 1 Cu at 2.39 Å, 1 Ta at 2.44 Å
S ×2 at 0.8316 0.1202 0.9286; neighbours 3 Cr at 2.25–2.61 Å, 1 Cu at 2.30 Å, 1 Ta at 2.46 Å
S ×2 at 0.7220 0.7437 0.4319; neighbours 2 Cr at 2.23–2.37 Å, 1 Cu at 2.29 Å
Volume 266.8 Å³ per formula unit, formation energy -0.503 eV/atom